Crystal structures (computed, ±0.05 eV per atom)

### SrBe2P2O8
Space group P2_1/c (No. 14), 52 atoms in the conventional cell
Cell: a = 7.953 Å, b = 8.951 Å, c = 8.390 Å, β = 90.20 °
Sr ×4 at 0.7444 0.4128 0.8913; neighbours 10 O at 2.54–3.30 Å
Be ×4 at 0.5708 0.4192 0.2725; neighbours 4 O at 1.60–1.64 Å
Be ×4 at 0.0731 0.1929 0.0629; neighbours 4 O at 1.59–1.63 Å
P ×4 at 0.4368 0.1953 0.0660; neighbours 4 O at 1.51–1.55 Å
P ×4 at 0.9381 0.0855 0.7683; neighbours 4 O at 1.52–1.54 Å
O ×4 at 0.5630 0.1821 0.9290; neighbours 1 P at 1.53 Å, 1 Be at 1.60 Å, 1 Sr at 2.54 Å
O ×4 at 0.7592 0.4083 0.1981; neighbours 1 P at 1.54 Å, 1 Be at 1.63 Å, 2 Sr at 2.58–3.30 Å
O ×4 at 0.4505 0.3577 0.1274; neighbours 1 P at 1.55 Å, 1 Be at 1.64 Å, 2 Sr at 2.58–3.11 Å
O ×4 at 0.2609 0.1606 0.0086; neighbours 1 P at 1.51 Å, 1 Be at 1.59 Å
O ×4 at 0.5078 0.5880 0.3004; neighbours 1 P at 1.54 Å, 1 Be at 1.61 Å, 1 Sr at 2.57 Å
O ×4 at 0.0041 0.4271 0.6937; neighbours 1 P at 1.52 Å, 1 Be at 1.63 Å, 1 Sr at 2.66 Å
O ×4 at 0.9432 0.1875 0.9130; neighbours 1 P at 1.52 Å, 1 Be at 1.63 Å, 1 Sr at 2.57 Å
O ×4 at 0.0563 0.3618 0.1347; neighbours 1 P at 1.54 Å, 1 Be at 1.63 Å, 2 Sr at 2.58–3.24 Å
Volume 149.3 Å³ per formula unit, formation energy -40.00 eV per formula unit

### TaN
Space group Pm-3m (No. 221), 2 atoms in the conventional cell
Cell: a = 2.724 Å
Ta ×1 at 0.0000 0.0000 0.0000; neighbours 8 N at 2.36 Å, 6 Ta at 2.72 Å
N ×1 at 0.5000 0.5000 0.5000; neighbours 8 Ta at 2.36 Å
Volume 20.2 Å³ per formula unit, formation energy -0.89 eV per formula unit
Same arrangement of atoms: GdCd, CeHg, PdAl, LaIn

### LiNiW2O8
Space group P1 (No. 1), 12 atoms in the conventional cell
Cell: a = 4.812 Å, b = 5.567 Å, c = 5.696 Å, α = 112.27 °, β = 91.04 °, γ = 114.50 °
Li ×1 at 0.9573 0.9382 0.3089; neighbours 5 O at 1.88–2.22 Å
Ni ×1 at 0.4998 0.9979 0.9906; neighbours 6 O at 1.88–2.11 Å
W ×1 at 0.2701 0.5218 0.3138; neighbours 6 O at 1.77–2.20 Å
W ×1 at 0.7323 0.4781 0.6751; neighbours 6 O at 1.74–2.22 Å
O ×1 at 0.2893 0.2268 0.0481; neighbours 1 W at 1.80 Å, 1 Ni at 1.88 Å
O ×1 at 0.7126 0.7734 0.9503; neighbours 1 W at 1.83 Å, 1 Ni at 1.88 Å, 1 Li at 2.00 Å
O ×1 at 0.6784 0.7249 0.4656; neighbours 2 W at 1.80–2.22 Å, 1 Li at 1.88 Å
O ×1 at 0.2323 0.7497 0.1804; neighbours 1 W at 1.77 Å, 1 Li at 2.00 Å, 1 Ni at 2.11 Å
O ×1 at 0.1854 0.7139 0.6768; neighbours 1 Ni at 1.94 Å, 2 W at 2.02–2.07 Å
O ×1 at 0.3253 0.2781 0.5222; neighbours 2 W at 1.80–2.20 Å, 1 Li at 1.90 Å
O ×1 at 0.7554 0.2529 0.8117; neighbours 1 W at 1.74 Å, 1 Ni at 2.06 Å
O ×1 at 0.8169 0.2720 0.3106; neighbours 1 Ni at 1.96 Å, 2 W at 2.04–2.10 Å, 1 Li at 2.22 Å
Volume 125.7 Å³ per formula unit, formation energy -23.48 eV per formula unit

### KPbBr3O
Space group Cmc2_1 (No. 36), 24 atoms in the conventional cell
Cell: a = 4.703 Å, b = 18.434 Å, c = 8.377 Å
K ×4 at 0.5000 0.9275 0.9617; neighbours 2 O at 2.55 Å, 3 Br at 3.25–3.58 Å
Pb ×4 at 0.0000 0.8294 0.5118; neighbours 5 Br at 2.96–3.15 Å
Br ×4 at 0.5000 0.8865 0.3389; neighbours 2 Pb at 2.96 Å, 2 K at 3.25–3.58 Å
Br ×4 at 0.0000 0.9785 0.6528; neighbours 1 O at 1.79 Å
Br ×4 at 0.5000 0.7811 0.7388; neighbours 3 Pb at 3.06–3.15 Å, 1 K at 3.28 Å
O ×4 at 0.5000 0.5464 0.3592; neighbours 1 Br at 1.79 Å, 2 K at 2.55 Å
Volume 181.6 Å³ per formula unit, formation energy -5.58 eV per formula unit

### NiN2O6
Space group Pa-3 (No. 205), 36 atoms in the conventional cell
Cell: a = 7.347 Å
Ni ×4 at 0.5000 0.5000 0.5000; neighbours 6 O at 2.06 Å
N ×8 at 0.8222 0.8222 0.8222; neighbours 3 O at 1.25 Å
O ×24 at 0.7051 0.8165 0.9446; neighbours 1 N at 1.25 Å, 1 Ni at 2.06 Å
Volume 99.1 Å³ per formula unit, formation energy -4.36 eV per formula unit

### Rb2ScInCl6
Space group Fm-3m (No. 225), 40 atoms in the conventional cell
Cell: a = 10.863 Å
Rb ×8 at 0.7500 0.2500 0.2500; neighbours 12 Cl at 3.85 Å
Sc ×4 at 0.5000 0.5000 0.0000; neighbours 6 Cl at 2.47 Å
In ×4 at 0.5000 0.0000 0.0000; neighbours 6 Cl at 2.96 Å
Cl ×24 at 0.2271 0.5000 0.5000; neighbours 1 Sc at 2.47 Å, 1 In at 2.96 Å, 4 Rb at 3.85 Å
Volume 320.4 Å³ per formula unit, formation energy -20.77 eV per formula unit
Same arrangement of atoms: Cs2TlScCl6, K2LiBiI6, Ba2NiMoO6, Sr2MgIrO6

### Nb6BiTe8
Space group P-3 (No. 147), 15 atoms in the conventional cell
Cell: a = 10.691 Å, c = 3.597 Å
Nb ×6 at 0.6155 0.5128 0.2500; neighbours 6 Te at 2.77–2.95 Å, 6 Nb at 2.95–3.89 Å
Bi ×1 at 0.0000 0.0000 0.5000; neighbours 6 Te at 3.42 Å, 2 Bi at 3.60 Å
Te ×6 at 0.9341 0.6638 0.2500; neighbours 4 Nb at 2.77–2.95 Å, 1 Bi at 3.42 Å
Te ×2 at 0.3333 0.6667 0.2495; neighbours 6 Nb at 2.87 Å
Volume 356.1 Å³ per formula unit, formation energy -7.83 eV per formula unit
Same arrangement of atoms: KNb6Te8, Nb6PbTe8, NaNb6Te8

### YAgGe
Space group P-62m (No. 189), 9 atoms in the conventional cell
Cell: a = 7.085 Å, c = 4.172 Å
Y ×3 at 0.5840 0.0000 0.5000; neighbours 5 Ge at 2.95–2.98 Å, 6 Ag at 3.15–3.31 Å, 6 Y at 3.69–4.17 Å
Ag ×3 at 0.2500 0.0000 0.0000; neighbours 4 Ge at 2.71–2.74 Å, 2 Ag at 3.07 Å, 6 Y at 3.15–3.31 Å
Ge ×2 at 0.3333 0.6667 0.0000; neighbours 3 Ag at 2.71 Å, 6 Y at 2.98 Å
Ge ×1 at 0.0000 0.0000 0.5000; neighbours 6 Ag at 2.74 Å, 3 Y at 2.95 Å
Volume 60.5 Å³ per formula unit, formation energy -2.19 eV per formula unit
Same arrangement of atoms: MgNdTl, MnRhGe, DyCuAl, MgYIn